Crystal structures (calculated, machine-learned potential, ±1.2 kcal/mol per atom)

### ScCu2Al
Space group Fm-3m (No. 225), 16 atoms in the conventional cell
Cell: a = 6.177 Å
Sc ×4 at 0.0000 0.0000 0.5000; neighbours 8 Cu at 2.67 Å, 6 Al at 3.09 Å
Al ×4 at 0.0000 0.0000 0.0000; neighbours 8 Cu at 2.67 Å, 6 Sc at 3.09 Å
Cu ×8 at 0.2500 0.7500 0.2500; neighbours 4 Al at 2.67 Å, 4 Sc at 2.67 Å, 6 Cu at 3.09 Å
Volume 58.9 Å³ per formula unit, formation energy -38 kcal/mol
Same arrangement of atoms: MgRh2Tl, Na2BaSn, ZrIr2Zn, Y2RuPt

### Cu3AlSe6
Space group Cc (No. 9), 40 atoms in the conventional cell
Cell: a = 7.756 Å, b = 7.395 Å, c = 15.428 Å, β = 99.39 °
Al ×4 at 0.1372 0.1459 0.5024; neighbours 4 Se at 2.39–2.46 Å
Cu ×4 at 0.2558 0.1337 0.8274; neighbours 4 Se at 2.37–2.52 Å
Cu ×4 at 0.9216 0.1403 0.1778; neighbours 4 Se at 2.34–2.51 Å
Cu ×4 at 0.8399 0.3622 0.4977; neighbours 4 Se at 2.40–2.64 Å
Se ×4 at 0.6751 0.3316 0.7846; neighbours 2 Cu at 2.36–2.38 Å, 1 Se at 2.43 Å
Se ×4 at 0.4634 0.3322 0.1166; neighbours 1 Al at 2.39 Å, 1 Se at 2.40 Å, 2 Cu at 2.40–2.51 Å
Se ×4 at 0.0702 0.3677 0.3897; neighbours 1 Al at 2.39 Å, 1 Se at 2.43 Å, 2 Cu at 2.47–2.64 Å
Se ×4 at 0.0373 0.1413 0.9315; neighbours 2 Cu at 2.40–2.52 Å, 1 Al at 2.46 Å, 1 Se at 2.49 Å
Se ×4 at 0.1455 0.6455 0.2209; neighbours 2 Cu at 2.34–2.37 Å, 1 Se at 2.40 Å
Se ×4 at 0.9531 0.6691 0.5514; neighbours 1 Al at 2.45 Å, 2 Cu at 2.45–2.52 Å, 1 Se at 2.49 Å
Volume 218.2 Å³ per formula unit, formation energy -68 kcal/mol

### CuAl5Se8
Space group F-43m (No. 216), 56 atoms in the conventional cell
Cell: a = 10.470 Å
Al ×4 at 0.2500 0.2500 0.2500; neighbours 4 Se at 2.43 Å
Al ×16 at 0.1320 0.6320 0.3680; neighbours 6 Se at 2.48–2.61 Å
Cu ×4 at 0.0000 0.5000 0.0000; neighbours 4 Se at 2.38 Å
Se ×16 at 0.8837 0.6163 0.3837; neighbours 4 Al at 2.43–2.61 Å
Se ×16 at 0.8686 0.8686 0.6314; neighbours 1 Cu at 2.38 Å, 3 Al at 2.48 Å
Volume 286.9 Å³ per formula unit, formation energy -318 kcal/mol

### CuAlSe2
Space group Fm-3m (No. 225), 16 atoms in the conventional cell
Cell: a = 6.489 Å
Al ×4 at 0.0000 0.0000 0.5000; neighbours 8 Se at 2.81 Å
Cu ×4 at 0.5000 0.5000 0.0000; neighbours 8 Se at 2.81 Å
Se ×8 at 0.2500 0.2500 0.7500; neighbours 4 Al at 2.81 Å, 4 Cu at 2.81 Å
Volume 68.3 Å³ per formula unit, formation energy 4 kcal/mol

---

Crystal structures (±0.05 eV/atom)

### CuAlSe2
Space group I-42d (No. 122), 16 atoms in the conventional cell
Cell: a = 5.585 Å, c = 10.982 Å
Al ×4 at 0.0000 0.5000 0.7500; neighbours 4 Se at 2.38 Å
Cu ×4 at 0.5000 0.0000 0.7500; neighbours 4 Se at 2.43 Å
Se ×8 at 0.7562 0.7500 0.6250; neighbours 2 Al at 2.38 Å, 2 Cu at 2.43 Å
Volume 85.6 Å³ per formula unit, formation energy -0.848 eV/atom

---

### SrCu3AlSe4
Space group P-43m (No. 215), 9 atoms in the conventional cell
Cell: a = 6.023 Å
Sr ×1 at 0.5000 0.5000 0.5000; neighbours 4 Se at 2.88 Å
Al ×1 at 0.0000 0.0000 0.0000; neighbours 4 Se at 2.34 Å
Cu ×3 at 0.0000 0.5000 0.0000; neighbours 4 Se at 2.53 Å
Se ×4 at 0.2242 0.2242 0.2242; neighbours 1 Al at 2.34 Å, 3 Cu at 2.53 Å, 1 Sr at 2.88 Å
Volume 218.5 Å³ per formula unit, formation energy -0.818 eV/atom

---

### ZnCu3AlSe4
Space group P-43m (No. 215), 9 atoms in the conventional cell
Cell: a = 5.641 Å
Al ×1 at 0.0000 0.0000 0.0000; neighbours 4 Se at 2.42 Å
Zn ×1 at 0.5000 0.5000 0.5000; neighbours 4 Se at 2.46 Å
Cu ×3 at 0.0000 0.5000 0.0000; neighbours 4 Se at 2.44 Å
Se ×4 at 0.2479 0.2479 0.2479; neighbours 1 Al at 2.42 Å, 3 Cu at 2.44 Å, 1 Zn at 2.46 Å
Volume 179.5 Å³ per formula unit, formation energy -0.465 eV/atom

---

### SmCuAl
Space group P-62m (No. 189), 9 atoms in the conventional cell
Cell: a = 7.057 Å, c = 4.088 Å
Sm ×3 at 0.5820 0.0000 0.5000; neighbours 6 Cu at 2.94–4.11 Å, 6 Al at 3.21–3.28 Å, 6 Sm at 3.67–4.09 Å
Al ×3 at 0.2322 0.0000 0.0000; neighbours 4 Cu at 2.62–2.78 Å, 2 Al at 2.84 Å, 6 Sm at 3.21–3.28 Å
Cu ×1 at 0.0000 0.0000 0.5000; neighbours 6 Al at 2.62 Å, 6 Sm at 2.95–4.11 Å
Cu ×2 at 0.3333 0.6667 0.0000; neighbours 3 Al at 2.78 Å, 6 Sm at 2.94 Å
Volume 58.8 Å³ per formula unit, formation energy -0.437 eV/atom